# Mo6Te polymorphs (computed, ±7 meV/atom)

1) P2_1/c, 123.6 Å³ per formula unit, energy above the lowest 78 meV/atom; a = 9.273 Å, b = 5.248 Å, c = 5.296 Å, β = 106.5 °
   Te (0.500, 0.000, 0.000): 8 Mo at 2.74–3.09 Å
   Mo (0.000, 0.935, 0.746): 14 Mo at 2.60–3.29 Å
   Mo (0.252, 0.261, 0.063): 10 Mo at 2.61–3.31 Å, 2 Te at 2.78–3.03 Å
   Mo (0.749, 0.246, 0.799): 10 Mo at 2.60–3.31 Å, 2 Te at 2.74–3.09 Å

2) I4/mmm, 125.2 Å³ per formula unit, energy above the lowest 199 meV/atom; a = 4.307 Å, c = 13.500 Å
   Te (0.500, 0.500, 0.500): 10 Mo at 2.80–3.45 Å
   Mo (0.000, 0.000, 0.745): 12 Mo at 2.63–3.05 Å, 1 Te at 3.45 Å
   Mo (0.500, 0.000, 0.867): 10 Mo at 2.63–3.58 Å, 2 Te at 2.80 Å

3) Immm, 122.0 Å³ per formula unit, energy above the lowest 0 meV/atom; a = 3.209 Å, b = 4.339 Å, c = 17.527 Å
   Te (0.500, 0.500, 0.000): 8 Mo at 2.77–3.04 Å, 2 Te at 3.21 Å
   Mo (0.500, 0.500, 0.748): 14 Mo at 2.69–3.21 Å
   Mo (0.500, 0.000, 0.879): 10 Mo at 2.70–3.21 Å, 2 Te at 3.04 Å
   Mo (0.500, 0.000, 0.629): 10 Mo at 2.69–3.21 Å, 2 Te at 2.77 Å